Polymorphs of Fe3P4O16 (calculated, from a machine-learned potential, ±4 kcal/mol)

A) P-1, 293.0 Å³ per formula unit, energy above the lowest 0.0 kcal/mol; a = 6.232 Å, b = 9.194 Å, c = 10.532 Å, α = 97.1 °, β = 90.7 °, γ = 101.6 °
   Fe: 6 O at 1.81–2.25 Å
   P: 4 O at 1.49–1.62 Å
   O: 0 to 1 O at 1.47 Å, 1 P at 1.49–1.62 Å, 0 to 2 Fe at 1.81–2.25 Å
B) P2_1, 292.7 Å³ per formula unit, energy above the lowest 30.6 kcal/mol; a = 7.579 Å, b = 7.549 Å, c = 10.268 Å, β = 94.9 °
   Fe: 5 to 6 O at 1.81–2.18 Å
   P: 4 O at 1.49–1.65 Å
   O: 1 P at 1.49–1.65 Å, 0 to 2 Fe at 1.81–2.18 Å
C) P2_1, 286.8 Å³ per formula unit, energy above the lowest 42.8 kcal/mol; a = 5.857 Å, b = 11.538 Å, c = 8.660 Å, β = 101.5 °
   Fe: 4 to 5 O at 1.80–2.03 Å
   P: 4 O at 1.51–1.57 Å
   O: 1 P at 1.51–1.57 Å, 0 to 1 Fe at 1.80–2.03 Å
D) P2_1/c, 269.0 Å³ per formula unit, energy above the lowest 9.0 kcal/mol; a = 7.593 Å, b = 4.929 Å, c = 15.221 Å, β = 109.2 °
   Fe: 5 to 6 O at 1.82–1.99 Å
   P: 4 O at 1.49–1.57 Å
   O: 1 P at 1.49–1.57 Å, 1 Fe at 1.82–1.99 Å

Polymorphs of Fe3Pd (±3 kJ/mol)

A) P4/mmm, 50.7 Å³ per formula unit, relative energy 0.0 kJ/mol; a = 2.908 Å, c = 5.998 Å
   Fe (0.500, 0.500, 0.730): 10 Fe at 2.48–3.24 Å, 4 Pd at 2.62 Å
   Fe (0.000, 0.000, 0.500): 12 Fe at 2.48–2.91 Å, 2 Pd at 3.00 Å
   Pd (0.000, 0.000, 0.000): 10 Fe at 2.62–3.00 Å, 4 Pd at 2.91 Å

B) Pm-3m, 51.3 Å³ per formula unit, relative energy 22.3 kJ/mol; a = 3.716 Å
   Fe (0.500, 0.000, 0.000): 4 Pd at 2.63 Å, 8 Fe at 2.63 Å
   Pd (0.500, 0.500, 0.500): 12 Fe at 2.63 Å

Polymorphs of Fe3Pt

1) P4/mmm, 51.5 Å³ per formula unit, relative energy 2.3 kJ/mol
   Fe: 8 Fe at 2.61–2.69 Å, 4 Pt at 2.61 Å
   Fe: 8 Fe at 2.61 Å, 4 Pt at 2.69 Å
   Pt: 12 Fe at 2.61–2.69 Å

2) R-3m, 51.9 Å³ per formula unit, relative energy 42.7 kJ/mol
   Fe: 9 Fe at 2.51–2.69 Å, 3 Pt at 2.66 Å
   Fe: 12 Fe at 2.51–2.69 Å
   Pt: 6 Fe at 2.66 Å, 6 Pt at 2.69 Å

3) P4/mmm, 50.8 Å³ per formula unit, relative energy 0.0 kJ/mol
   Fe: 10 Fe at 2.48–3.24 Å, 4 Pt at 2.62 Å
   Fe: 12 Fe at 2.48–2.91 Å, 2 Pt at 3.01 Å
   Pt: 10 Fe at 2.62–3.01 Å, 4 Pt at 2.91 Å